## Ternary oxides from As2O5 and oxides of the alkali metals (calculated, from a machine-learned potential, ±8 kJ/mol)

element  reaction                 energy per formula unit of product (kJ/mol)  change in volume (%)
Li       Li2O + As2O5 = 2 LiAsO3  -137                                         -13.4
Na       Na2O + As2O5 = 2 NaAsO3  -181                                         11.1
K        K2O + As2O5 = 2 KAsO3    -233                                         6.2
Rb       Rb2O + As2O5 = 2 RbAsO3  -159                                         -4.1
Cs       Cs2O + As2O5 = 2 CsAsO3  -231                                         3.5

## Ternary oxides from Ag2O and oxides of the pnictogens

element	reaction	reaction energy per formula unit formed (kJ/mol)
P	P2O5 + Ag2O = 2 AgPO3	-102
As	As2O5 + Ag2O = 2 AgAsO3	-59
Sb	Sb2O5 + Ag2O = 2 AgSbO3	-69

## Ternary sulfides from Ag2S and sulfides of the pnictogens (±0.09 eV)

| element | reaction | energy per formula unit of product (eV) | change in volume (%) |
| --- | --- | --- | --- |
| As | As2S3 + Ag2S -> 2 AgAsS2 | -0.14 | -2.4 |
| Sb | Sb2S3 + Ag2S -> 2 AgSbS2 | -0.12 | 3.3 |
| Bi | Bi2S3 + Ag2S -> 2 AgBiS2 | -0.03 | -5.1 |

## Ternary oxides from B2O3 and oxides of the alkali metals (±3 kcal/mol)

- Li: reaction 3 Li2O + B2O3 = 2 Li3BO3, energy per formula unit of product -38 kcal/mol, change in volume 10.5 %
- Na: reaction 3 Na2O + B2O3 = 2 Na3BO3, energy per formula unit of product -58 kcal/mol, change in volume 3.1 %
- Cs: reaction 3 Cs2O + B2O3 = 2 Cs3BO3, energy per formula unit of product -70 kcal/mol, change in volume -4.4 %